Relaxed crystal structures (calculated, ±1.2 kcal/mol per atom)

### SmPd2As2
Space group I4/mmm (No. 139), 10 atoms in the conventional cell
Cell: a = 4.217 Å, c = 10.273 Å
Sm ×2 at 0.0000 0.0000 0.0000
As ×4 at 0.5000 0.5000 0.8820
Pd ×4 at 0.0000 0.5000 0.7500
Volume 91.4 Å³ per formula unit, formation energy −110 kcal/mol
Same arrangement of atoms: URh2Ge2, PuCo2Si2, CeRh2Si2, SrPd2Sb2

### Na21Ca4Ta8Si15P3O72
Space group P1 (No. 1), 123 atoms in the conventional cell
Cell: a = 9.027 Å, b = 9.035 Å, c = 21.980 Å, α = 90.07 °, β = 90.07 °, γ = 119.95 °
Na: neighbours 5 to 7 O at 2.19–3.05 Å
Ca: neighbours 6 O at 2.16–2.39 Å
Ta: neighbours 6 O at 1.90–2.14 Å
Si: neighbours 4 O at 1.56–1.71 Å
P: neighbours 4 O at 1.49–1.59 Å
O: neighbours 0 to 1 Si at 1.56–1.71 Å, 0 to 1 Ca at 2.16–2.39 Å, 1 to 3 Na at 2.19–3.05 Å, 0 to 1 P at 1.49–1.59 Å, 0 to 1 Ta at 1.90–2.14 Å
Volume 1553.3 Å³ per formula unit, formation energy −8195 kcal/mol

---

Relaxed crystal structures (±0.05 eV/atom)

BaCeO3
Space group Pnma (No. 62), 20 atoms in the conventional cell
Cell: a = 6.198 Å, b = 8.741 Å, c = 6.209 Å
Ba ×4 at 0.0233 0.7500 0.0069; neighbours 12 O at 2.67–3.64 Å
Ce ×4 at 0.5000 0.5000 0.0000; neighbours 6 O at 2.24 Å
O ×4 at 0.4827 0.7500 0.9210; neighbours 2 Ce at 2.24 Å, 4 Ba at 2.67–3.56 Å
O ×8 at 0.2799 0.5426 0.2791; neighbours 2 Ce at 2.24 Å, 4 Ba at 2.71–3.64 Å
Volume 84.1 Å³ per formula unit, formation energy -3.508 eV/atom

NdB2C2
Space group P4_2/mmc (No. 131), 10 atoms in the conventional cell
Cell: a = 3.806 Å, c = 7.512 Å
Nd ×2 at 0.5000 0.5000 0.7500; neighbours 8 C at 2.77 Å, 8 B at 2.80 Å, 6 Nd at 3.76–3.81 Å
B ×4 at 0.7157 0.0000 0.0000; neighbours 2 C at 1.61 Å, 1 B at 1.64 Å, 4 Nd at 2.80 Å
C ×4 at 0.0000 0.6868 0.0000; neighbours 1 C at 1.42 Å, 2 B at 1.61 Å, 4 Nd at 2.77 Å
Volume 54.4 Å³ per formula unit, formation energy -0.389 eV/atom

La3Ni3Zn
Space group Cmcm (No. 63), 28 atoms in the conventional cell
Cell: a = 4.253 Å, b = 10.289 Å, c = 13.652 Å
La ×8 at 0.0000 0.2101 0.3960; neighbours 6 Ni at 2.93–3.09 Å, 3 Zn at 3.30–3.35 Å, 9 La at 3.51–5.17 Å
La ×4 at 0.5000 0.0088 0.7500; neighbours 7 Ni at 2.96–3.15 Å, 2 Zn at 3.41 Å, 8 La at 3.51–4.25 Å
Zn ×4 at 0.5000 0.0000 0.5000; neighbours 4 Ni at 2.55 Å, 8 La at 3.30–3.41 Å
Ni ×4 at 0.5000 0.2906 0.2500; neighbours 2 Ni at 2.63 Å, 7 La at 2.96–3.08 Å
Ni ×8 at 0.0000 0.0737 0.9134; neighbours 2 Zn at 2.55 Å, 2 Ni at 2.63–2.81 Å, 6 La at 2.93–3.15 Å
Volume 149.3 Å³ per formula unit, formation energy -0.311 eV/atom